Crystal structure (computed, ±0.03 eV/atom)

### SrCaDyBiO6
Space group Cm (No. 8), 20 atoms in the conventional cell
Cell: a = 10.063 Å, b = 5.906 Å, c = 5.863 Å, β = 124.71 °
Sr ×2; neighbours 9 O at 2.44–3.28 Å
Ca ×2; neighbours 7 O at 2.38–3.05 Å
Dy ×2; neighbours 6 O at 2.22–2.28 Å
Bi ×2; neighbours 6 O at 2.07–2.10 Å
O ×2; neighbours 1 Bi at 2.08 Å, 1 Dy at 2.23 Å, 1 Sr at 2.44 Å, 2 Ca at 3.05 Å
O ×2; neighbours 1 Bi at 2.10 Å, 1 Dy at 2.28 Å, 1 Ca at 2.38 Å, 2 Sr at 3.07 Å
O ×4; neighbours 1 Bi at 2.07 Å, 1 Dy at 2.23 Å, 1 Ca at 2.43 Å, 2 Sr at 2.61–3.28 Å
O ×4; neighbours 1 Bi at 2.08 Å, 1 Dy at 2.22 Å, 1 Ca at 2.44 Å, 1 Sr at 2.57 Å
Volume 143.2 Å³ per formula unit, formation energy -2.683 eV/atom

Crystal structures (±0.05 eV per atom)

### Na2CdH4Se2O10
Space group P2_1/c (No. 14), 38 atoms in the conventional cell
Cell: a = 5.935 Å, b = 13.221 Å, c = 5.761 Å, β = 106.05 °
Na ×4 at 0.9223 0.3781 0.7564; neighbours 7 O at 2.35–2.68 Å
Cd ×2 at 0.5000 0.5000 0.0000; neighbours 6 O at 2.25–2.33 Å
H ×4 at 0.6018 0.2907 0.9956; neighbours 1 O at 0.98 Å
H ×4 at 0.8117 0.3404 0.1823; neighbours 1 O at 0.98 Å
Se ×4 at 0.2639 0.3816 0.4279; neighbours 4 O at 1.62–1.65 Å
O ×4 at 0.5233 0.3313 0.4905; neighbours 1 Se at 1.62 Å, 1 Na at 2.52 Å
O ×4 at 0.2098 0.4456 0.1728; neighbours 1 Se at 1.65 Å, 1 Cd at 2.33 Å, 2 Na at 2.53–2.68 Å
O ×4 at 0.2457 0.4611 0.6422; neighbours 1 Se at 1.65 Å, 1 Cd at 2.25 Å, 1 Na at 2.45 Å
O ×4 at 0.0560 0.2986 0.4115; neighbours 1 Se at 1.63 Å, 2 Na at 2.55 Å
O ×4 at 0.6960 0.3528 0.0268; neighbours 2 H at 0.98 Å, 1 Cd at 2.25 Å, 1 Na at 2.35 Å
Volume 217.2 Å³ per formula unit, formation energy -24.86 eV per formula unit

### NdB4
Space group Pmmm (No. 47), 5 atoms in the conventional cell
Cell: a = 3.701 Å, b = 3.785 Å, c = 4.325 Å
Nd ×1 at 0.5000 0.5000 0.5000; neighbours 16 B at 2.76–2.99 Å, 6 Nd at 3.70–4.32 Å
B ×2 at 0.0000 0.0000 0.6826; neighbours 3 B at 1.58–1.68 Å, 4 Nd at 2.76 Å
B ×2 at 0.0000 0.7423 0.0000; neighbours 4 B at 1.68–1.95 Å, 4 Nd at 2.99 Å
Volume 60.6 Å³ per formula unit, formation energy -1.34 eV per formula unit

### Nb3Ge
Space group P4_2/n (No. 86), 32 atoms in the conventional cell, origin choice 2
Cell: a = 10.275 Å, c = 5.242 Å
Nb ×8 at 0.6663 0.3473 0.2846; neighbours 12 Nb at 2.64–3.23 Å, 2 Ge at 2.64–2.68 Å
Nb ×8 at 0.6017 0.7327 0.4713; neighbours 4 Ge at 2.61–2.71 Å, 11 Nb at 2.89–3.64 Å
Nb ×8 at 0.5607 0.4635 0.7641; neighbours 3 Ge at 2.60–2.86 Å, 11 Nb at 2.87–3.60 Å
Ge ×8 at 0.5452 0.7212 0.9668; neighbours 9 Nb at 2.60–2.86 Å
Volume 69.2 Å³ per formula unit, formation energy -1.58 eV per formula unit

### Na8Hg3
Space group R-3c (No. 167), 132 atoms in the conventional cell
Cell: a = 9.124 Å, c = 51.834 Å
Na ×36 at 0.3253 0.3009 0.8153; neighbours 4 Hg at 3.12–3.39 Å, 9 Na at 3.40–3.98 Å
Na ×36 at 0.3396 0.9188 0.7809; neighbours 3 Hg at 3.18–3.27 Å, 10 Na at 3.42–3.98 Å
Na ×12 at 0.6667 0.3333 0.7720; neighbours 4 Hg at 3.18–3.33 Å, 9 Na at 3.48–3.73 Å
Na ×12 at 0.0000 0.0000 0.7799; neighbours 7 Na at 3.10–3.53 Å, 4 Hg at 3.21–3.27 Å
Hg ×18 at 0.6491 0.6667 0.9167; neighbours 10 Na at 3.18–3.39 Å
Hg ×6 at 0.6667 0.3333 0.8333; neighbours 8 Na at 3.12–3.18 Å
Hg ×12 at 0.3333 0.6667 0.8248; neighbours 10 Na at 3.18–3.34 Å
Volume 311.4 Å³ per formula unit, formation energy -1.66 eV per formula unit